Relaxed crystal structures (computed, from a machine-learned potential, ±5 kJ/mol per atom)

Ti2NiAl3
Space group P6_3/mmc (No. 194), 12 atoms in the conventional cell
Cell: a = 5.115 Å, c = 7.840 Å
Ti ×4 at 0.3333 0.6667 0.4323; neighbours 4 Ti at 2.86–3.14 Å, 9 Al at 2.89–2.93 Å, 3 Ni at 3.00 Å
Al ×6 at 0.8321 0.1679 0.2500; neighbours 2 Ni at 2.46 Å, 4 Al at 2.54–2.58 Å, 6 Ti at 2.89–2.93 Å
Ni ×2 at 0.0000 0.0000 0.5000; neighbours 6 Al at 2.46 Å, 6 Ti at 3.00 Å
Volume 88.8 Å³ per formula unit, formation energy -280 kJ/mol

Li4CrFe3O8
Space group R-3m (No. 166), 48 atoms in the conventional cell
Cell: a = 5.845 Å, c = 14.378 Å
Li ×9 at 0.5000 0.5000 0.5000; neighbours 6 O at 2.12 Å
Li ×3 at 0.0000 0.0000 0.5000; neighbours 6 O at 2.14 Å
Cr ×3 at 0.6667 0.3333 0.3333; neighbours 6 O at 2.00 Å
Fe ×9 at 0.8333 0.1667 0.6667; neighbours 6 O at 2.02 Å
O ×6 at 0.6667 0.3333 0.5899; neighbours 3 Fe at 2.02 Å, 3 Li at 2.13 Å
O ×18 at 0.1685 0.3369 0.5904; neighbours 1 Cr at 2.00 Å, 2 Fe at 2.02 Å, 3 Li at 2.12–2.14 Å
Volume 141.8 Å³ per formula unit, formation energy -3199 kJ/mol

NaEuDySbO6
Space group F-43m (No. 216), 40 atoms in the conventional cell
Cell: a = 8.183 Å
Na ×4 at 0.2500 0.7500 0.7500; neighbours 12 O at 2.89 Å
Eu ×4 at 0.7500 0.7500 0.7500; neighbours 12 O at 2.89 Å
Dy ×4 at 0.5000 0.0000 0.5000; neighbours 6 O at 2.15 Å
Sb ×4 at 0.5000 0.5000 0.5000; neighbours 6 O at 1.94 Å
O ×24 at 0.2628 0.0000 0.0000; neighbours 1 Sb at 1.94 Å, 1 Dy at 2.15 Å, 2 Na at 2.89 Å, 2 Eu at 2.89 Å
Volume 137.0 Å³ per formula unit, formation energy -2464 kJ/mol

CaSmIn2
Space group Fm-3m (No. 225), 16 atoms in the conventional cell
Cell: a = 7.623 Å
Ca ×4 at 0.0000 0.5000 0.5000; neighbours 8 In at 3.30 Å, 6 Sm at 3.81 Å
Sm ×4 at 0.0000 0.0000 0.5000; neighbours 8 In at 3.30 Å, 6 Ca at 3.81 Å
In ×8 at 0.2500 0.2500 0.2500; neighbours 4 Sm at 3.30 Å, 4 Ca at 3.30 Å
Volume 110.7 Å³ per formula unit, formation energy -206 kJ/mol

Zn2MnH2SiO6
Space group P2_1/c (No. 14), 48 atoms in the conventional cell
Cell: a = 11.692 Å, b = 5.288 Å, c = 8.145 Å, β = 95.54 °
Mn ×4 at 0.0477 0.7422 0.6063; neighbours 6 O at 2.16–2.26 Å
Zn ×4 at 0.5795 0.5648 0.7719; neighbours 4 O at 1.93–1.97 Å
Zn ×4 at 0.7501 0.5618 0.1074; neighbours 4 O at 1.93–2.01 Å
Si ×4 at 0.3289 0.5658 0.5680; neighbours 4 O at 1.63 Å
H ×4 at 0.8643 0.7204 0.9083; neighbours 1 O at 0.97 Å
H ×4 at 0.1332 0.5216 0.3535; neighbours 1 O at 0.97 Å
O ×4 at 0.6938 0.5796 0.6087; neighbours 1 Si at 1.63 Å, 2 Zn at 1.97–2.01 Å
O ×4 at 0.2146 0.5401 0.6662; neighbours 1 Si at 1.63 Å, 1 Zn at 1.93 Å, 1 Mn at 2.24 Å
O ×4 at 0.5656 0.5738 0.3207; neighbours 1 Si at 1.63 Å, 2 Zn at 1.93–1.96 Å
O ×4 at 0.3609 0.6390 0.0386; neighbours 1 Si at 1.63 Å, 2 Zn at 1.95–1.98 Å
O ×4 at 0.8852 0.5901 0.9893; neighbours 1 H at 0.97 Å, 1 Zn at 1.93 Å, 2 Mn at 2.17–2.23 Å
O ×4 at 0.0559 0.5882 0.3487; neighbours 1 H at 0.97 Å, 3 Mn at 2.16–2.26 Å
Volume 125.3 Å³ per formula unit, formation energy -2400 kJ/mol

BaTb2Mn2O7
Space group I4/mmm (No. 139), 24 atoms in the conventional cell
Cell: a = 3.818 Å, c = 20.438 Å
Ba ×2 at 0.5000 0.5000 0.0000; neighbours 12 O at 2.70–2.99 Å
Tb ×4 at 0.5000 0.5000 0.1839; neighbours 9 O at 2.16–2.75 Å
Mn ×4 at 0.5000 0.5000 0.3986; neighbours 6 O at 1.92–2.23 Å
O ×8 at 0.0000 0.5000 0.3877; neighbours 2 Mn at 1.92 Å, 2 Tb at 2.41 Å, 2 Ba at 2.99 Å
O ×4 at 0.5000 0.5000 0.2896; neighbours 5 Tb at 2.16–2.75 Å, 1 Mn at 2.23 Å
O ×2 at 0.0000 0.0000 0.0000; neighbours 2 Mn at 2.07 Å, 4 Ba at 2.70 Å
Volume 149.0 Å³ per formula unit, formation energy -3473 kJ/mol

---

Relaxed crystal structures (±3 kJ/mol per atom)

Ba2CeZrO6
Space group P4/mmm (No. 123), 10 atoms in the conventional cell
Cell: a = 6.087 Å, c = 4.296 Å
Ba ×2 at 0.5000 0.0000 0.5000; neighbours 12 O at 3.04 Å
Ce ×1 at 0.0000 0.0000 0.0000; neighbours 6 O at 2.15–2.22 Å
Zr ×1 at 0.5000 0.5000 0.0000; neighbours 6 O at 2.08–2.15 Å
O ×4 at 0.2581 0.2581 0.0000; neighbours 1 Zr at 2.08 Å, 1 Ce at 2.22 Å, 4 Ba at 3.04 Å
O ×1 at 0.0000 0.0000 0.5000; neighbours 2 Ce at 2.15 Å, 4 Ba at 3.04 Å
O ×1 at 0.5000 0.5000 0.5000; neighbours 2 Zr at 2.15 Å, 4 Ba at 3.04 Å
Volume 159.2 Å³ per formula unit, formation energy -3432 kJ/mol
Same arrangement of atoms: Sr2FeNbO6, Sr2VMoO6, Sr2MnTiO6, Sr2CoFeO6

---

Li3MnP2O8
Space group P1 (No. 1), 56 atoms in the conventional cell
Cell: a = 8.216 Å, b = 9.024 Å, c = 9.175 Å, α = 91.33 °, β = 92.46 °, γ = 108.13 °
Li ×1 at 0.5886 0.2319 0.2170; neighbours 4 O at 1.86–2.07 Å
Li ×1 at 0.8952 0.3403 0.6740; neighbours 4 O at 1.88–1.96 Å
Li ×1 at 0.9670 0.8365 0.4961; neighbours 3 O at 1.87–1.95 Å
Li ×1 at 0.0159 0.9703 0.1817; neighbours 3 O at 1.97–2.13 Å
Li ×1 at 0.3436 0.4383 0.2132; neighbours 4 O at 1.89–2.15 Å
Li ×1 at 0.5627 0.6495 0.7334; neighbours 4 O at 1.92–2.24 Å
Li ×1 at 0.1085 0.0771 0.8828; neighbours 4 O at 1.89–2.05 Å
Li ×1 at 0.0745 0.1339 0.5258; neighbours 3 O at 1.84–1.90 Å
Li ×1 at 0.7810 0.9451 0.9218; neighbours 4 O at 2.03–2.11 Å
Li ×1 at 0.1225 0.6439 0.2861; neighbours 4 O at 1.94–2.19 Å
Li ×1 at 0.4235 0.9064 0.8364; neighbours 4 O at 2.00–2.34 Å
Li ×1 at 0.3594 0.9493 0.1063; neighbours 4 O at 1.95–2.10 Å
Mn ×1 at 0.7387 0.5072 0.1046; neighbours 5 O at 1.83–2.16 Å
Mn ×1 at 0.5391 0.2419 0.5988; neighbours 5 O at 1.87–2.02 Å
Mn ×1 at 0.4628 0.7245 0.4203; neighbours 5 O at 1.86–2.09 Å
Mn ×1 at 0.2245 0.4985 0.8817; neighbours 6 O at 1.92–2.38 Å
P ×1 at 0.9698 0.3016 0.0346; neighbours 4 O at 1.52–1.57 Å
P ×1 at 0.7148 0.9777 0.6083; neighbours 4 O at 1.51–1.55 Å
P ×1 at 0.7371 0.5377 0.4404; neighbours 4 O at 1.51–1.55 Å
P ×1 at 0.4234 0.2561 0.9201; neighbours 4 O at 1.51–1.56 Å
P ×1 at 0.5361 0.7256 0.0706; neighbours 4 O at 1.52–1.55 Å
P ×1 at 0.2607 0.4344 0.5456; neighbours 4 O at 1.50–1.55 Å
P ×1 at 0.3000 0.9875 0.4077; neighbours 4 O at 1.51–1.55 Å
P ×1 at 0.0368 0.7421 0.9620; neighbours 4 O at 1.51–1.56 Å
O ×1 at 0.9570 0.1285 0.0355; neighbours 1 P at 1.53 Å, 3 Li at 2.05–2.13 Å
O ×1 at 0.9005 0.9827 0.6101; neighbours 1 P at 1.51 Å, 2 Li at 1.85–1.89 Å
O ×1 at 0.8068 0.3210 0.1023; neighbours 1 P at 1.56 Å, 1 Mn at 1.93 Å, 1 Li at 2.07 Å
O ×1 at 0.7123 0.1471 0.6311; neighbours 1 P at 1.55 Å, 1 Mn at 1.89 Å, 1 Li at 1.93 Å
O ×1 at 0.9163 0.6368 0.4097; neighbours 1 P at 1.51 Å, 2 Li at 1.87–2.06 Å
O ×1 at 0.3535 0.0784 0.9342; neighbours 1 P at 1.54 Å, 3 Li at 1.99–2.04 Å
O ×1 at 0.1068 0.8019 0.1177; neighbours 1 P at 1.54 Å, 3 Li at 1.98–2.15 Å
O ×1 at 0.3673 0.0471 0.5659; neighbours 1 P at 1.55 Å, 1 Mn at 1.89 Å
O ×1 at 0.4152 0.0703 0.2911; neighbours 1 P at 1.51 Å, 2 Li at 1.86–1.95 Å
O ×1 at 0.8860 0.5881 0.9617; neighbours 1 P at 1.55 Å, 1 Mn at 1.83 Å
O ×1 at 0.4862 0.3391 0.0696; neighbours 1 P at 1.54 Å, 2 Li at 1.99–2.15 Å, 1 Mn at 2.16 Å
O ×1 at 0.7357 0.4198 0.5586; neighbours 1 P at 1.53 Å, 1 Mn at 1.95 Å, 1 Li at 1.96 Å
O ×1 at 0.6461 0.4489 0.2989; neighbours 1 P at 1.54 Å, 1 Mn at 1.99 Å, 1 Li at 1.99 Å
O ×1 at 0.5632 0.3060 0.8126; neighbours 1 P at 1.51 Å, 1 Mn at 2.02 Å
O ×1 at 0.6312 0.6388 0.5004; neighbours 1 P at 1.55 Å, 1 Mn at 1.91 Å, 1 Li at 2.24 Å
O ×1 at 0.2645 0.3008 0.8631; neighbours 1 P at 1.56 Å, 1 Mn at 1.92 Å, 1 Li at 2.04 Å
O ×1 at 0.7127 0.7102 0.1195; neighbours 1 P at 1.55 Å, 1 Mn at 1.91 Å
O ×1 at 0.3724 0.3269 0.5283; neighbours 1 P at 1.54 Å, 1 Mn at 1.87 Å
O ×1 at 0.4179 0.6763 0.1952; neighbours 1 P at 1.52 Å, 1 Li at 2.05 Å, 1 Mn at 2.09 Å
O ×1 at 0.3259 0.5536 0.6723; neighbours 1 P at 1.52 Å, 1 Li at 1.92 Å, 1 Mn at 2.13 Å
O ×1 at 0.2828 0.5265 0.4031; neighbours 1 P at 1.55 Å, 1 Mn at 1.93 Å, 2 Li at 2.04–2.19 Å
O ×1 at 0.4664 0.6115 0.9367; neighbours 1 P at 1.55 Å, 1 Mn at 1.97 Å, 1 Li at 2.05 Å
O ×1 at 0.1296 0.4116 0.1149; neighbours 1 P at 1.52 Å, 1 Li at 1.89 Å, 1 Mn at 2.38 Å
O ×1 at 0.6197 0.8783 0.7300; neighbours 1 P at 1.53 Å, 3 Li at 1.97–2.11 Å
O ×1 at 0.6255 0.9190 0.4561; neighbours 1 P at 1.55 Å, 1 Mn at 1.86 Å
O ×1 at 0.9872 0.3591 0.8742; neighbours 1 P at 1.57 Å, 1 Li at 1.94 Å, 1 Mn at 1.96 Å
O ×1 at 0.5572 0.8913 0.0274; neighbours 1 P at 1.52 Å, 3 Li at 2.01–2.06 Å
O ×1 at 0.0770 0.3364 0.5574; neighbours 1 P at 1.50 Å, 2 Li at 1.84–1.88 Å
O ×1 at 0.2801 0.8112 0.4069; neighbours 1 P at 1.55 Å, 1 Mn at 1.90 Å, 1 Li at 1.94 Å
O ×1 at 0.1803 0.6977 0.8820; neighbours 1 P at 1.56 Å, 1 Mn at 1.94 Å, 1 Li at 2.34 Å
O ×1 at 0.1182 0.9984 0.3824; neighbours 1 P at 1.53 Å, 3 Li at 1.90–1.97 Å
O ×1 at 0.9797 0.8639 0.8833; neighbours 1 P at 1.51 Å, 2 Li at 1.89–2.03 Å
Volume 161.4 Å³ per formula unit, formation energy -3363 kJ/mol